Crystal structures (calculated, from a machine-learned potential, ±0.03 eV per atom)

### Zr2N2O
Space group P1 (No. 1), 40 atoms in the conventional cell
Cell: a = 7.990 Å, b = 8.404 Å, c = 8.885 Å, α = 68.71 °, β = 71.15 °, γ = 80.80 °
Zr ×1 at 0.2265 0.7984 0.4908; neighbours 2 O at 1.99–2.10 Å, 3 N at 2.08–2.17 Å
Zr ×1 at 0.9761 0.5175 0.1228; neighbours 4 N at 2.02–2.51 Å, 3 O at 2.26–2.37 Å
Zr ×1 at 0.9923 0.9616 0.1803; neighbours 3 N at 2.10–2.25 Å, 3 O at 2.12–2.34 Å
Zr ×1 at 0.5562 0.4529 0.8099; neighbours 2 O at 2.06–2.29 Å, 5 N at 2.08–2.83 Å
Zr ×1 at 0.7184 0.7386 0.4648; neighbours 2 O at 2.06–2.22 Å, 4 N at 2.14–2.41 Å
Zr ×1 at 0.2180 0.2642 0.8563; neighbours 4 N at 1.97–2.28 Å, 2 O at 2.19–2.93 Å
Zr ×1 at 0.4877 0.0148 0.5495; neighbours 5 N at 2.09–2.78 Å, 1 O at 2.22 Å
Zr ×1 at 0.3022 0.7635 0.8873; neighbours 6 N at 2.17–2.56 Å, 1 O at 2.42 Å
Zr ×1 at 0.6936 0.2166 0.1649; neighbours 4 N at 2.11–2.40 Å, 3 O at 2.25–2.49 Å
Zr ×1 at 0.5768 0.0237 0.9328; neighbours 2 O at 2.05–2.08 Å, 4 N at 2.09–3.00 Å
Zr ×1 at 0.0458 0.4841 0.5111; neighbours 4 N at 2.02–2.22 Å, 2 O at 2.14–2.47 Å
Zr ×1 at 0.7969 0.7275 0.8040; neighbours 4 N at 2.04–2.31 Å, 2 O at 2.20–2.49 Å
Zr ×1 at 0.2519 0.2275 0.2447; neighbours 3 N at 1.99–2.97 Å, 4 O at 2.04–2.59 Å
Zr ×1 at 0.9975 0.0246 0.8011; neighbours 6 N at 2.10–2.36 Å
Zr ×1 at 0.4743 0.5338 0.2236; neighbours 4 N at 1.98–2.43 Å, 2 O at 2.13–2.67 Å
Zr ×1 at 0.7386 0.2715 0.5158; neighbours 5 N at 2.00–2.72 Å, 1 O at 2.21 Å
N ×1 at 0.2686 0.4936 0.9117; neighbours 1 N at 1.55 Å, 5 Zr at 2.20–2.97 Å
N ×1 at 0.2343 0.9197 0.6546; neighbours 4 Zr at 2.08–2.19 Å
N ×1 at 0.7537 0.4688 0.5848; neighbours 4 Zr at 2.00–2.22 Å
N ×1 at 0.1989 0.9952 0.9547; neighbours 5 Zr at 2.10–3.00 Å
N ×1 at 0.4335 0.2448 0.3464; neighbours 4 Zr at 1.99–2.30 Å
N ×1 at 0.7810 0.0091 0.7191; neighbours 4 Zr at 2.09–2.35 Å
N ×1 at 0.2740 0.5007 0.0825; neighbours 1 N at 1.55 Å, 5 Zr at 2.22–2.83 Å
N ×1 at 0.0705 0.2796 0.7117; neighbours 3 Zr at 1.97–2.10 Å
N ×1 at 0.5568 0.7324 0.7113; neighbours 5 Zr at 2.14–2.37 Å
N ×1 at 0.7976 0.0410 0.0277; neighbours 4 Zr at 2.15–2.25 Å
N ×1 at 0.7648 0.0295 0.3712; neighbours 5 Zr at 2.11–2.72 Å
N ×1 at 0.2984 0.5797 0.4212; neighbours 3 Zr at 1.98–2.09 Å
N ×1 at 0.4929 0.2327 0.7206; neighbours 5 Zr at 2.16–2.78 Å
N ×1 at 0.9602 0.7095 0.5804; neighbours 4 Zr at 2.04–2.41 Å
N ×1 at 0.9747 0.7361 0.9275; neighbours 4 Zr at 2.02–2.56 Å
N ×1 at 0.7151 0.4350 0.2707; neighbours 4 Zr at 2.08–2.40 Å
O ×1 at 0.0151 0.2571 0.0928; neighbours 5 Zr at 2.19–2.59 Å
O ×1 at 0.0204 0.3244 0.3795; neighbours 4 Zr at 2.08–2.37 Å
O ×1 at 0.4956 0.8552 0.3953; neighbours 3 Zr at 2.06–2.22 Å
O ×1 at 0.1812 0.9871 0.2915; neighbours 3 Zr at 1.99–2.13 Å
O ×1 at 0.9588 0.6953 0.2681; neighbours 4 Zr at 2.12–2.47 Å
O ×1 at 0.7037 0.4688 0.9555; neighbours 4 Zr at 2.06–2.67 Å
O ×1 at 0.4767 0.2131 0.0414; neighbours 5 Zr at 2.08–2.93 Å
O ×1 at 0.5210 0.7706 0.0202; neighbours 4 Zr at 2.05–2.49 Å
Volume 65.7 Å³ per formula unit, formation energy -10.04 eV per formula unit

### Zr2N2O
Space group P1 (No. 1), 40 atoms in the conventional cell
Cell: a = 8.678 Å, b = 8.748 Å, c = 8.904 Å, α = 107.30 °, β = 108.02 °, γ = 111.61 °
Zr ×1 at 0.2324 0.7222 0.9624; neighbours 6 N at 2.11–2.35 Å, 1 O at 2.20 Å
Zr ×1 at 0.0193 0.9851 0.9955; neighbours 4 N at 2.11–2.44 Å, 3 O at 2.15–2.46 Å
Zr ×1 at 0.2777 0.5234 0.2541; neighbours 6 N at 2.11–2.25 Å
Zr ×1 at 0.0732 0.5517 0.5166; neighbours 6 N at 2.05–2.88 Å, 2 O at 2.18–2.99 Å
Zr ×1 at 0.4754 0.5072 0.0043; neighbours 4 N at 2.07–2.24 Å, 1 O at 2.13 Å
Zr ×1 at 0.2716 0.0335 0.7894; neighbours 1 O at 2.13 Å, 7 N at 2.15–2.70 Å
Zr ×1 at 0.5308 0.8023 0.7884; neighbours 5 N at 2.09–2.26 Å, 1 O at 2.31 Å
Zr ×1 at 0.0311 0.7300 0.2300; neighbours 2 O at 2.06–2.23 Å, 4 N at 2.09–2.24 Å
Zr ×1 at 0.7913 0.8023 0.5351; neighbours 1 O at 2.11 Å, 4 N at 2.11–2.19 Å
Zr ×1 at 0.2459 0.2771 0.4675; neighbours 3 O at 2.02–2.36 Å, 3 N at 2.13–2.16 Å
Zr ×1 at 0.4734 0.2656 0.2341; neighbours 3 N at 2.05–2.26 Å, 3 O at 2.13–2.26 Å
Zr ×1 at 0.0434 0.2630 0.7176; neighbours 4 N at 2.07–2.30 Å, 2 O at 2.19–2.45 Å
Zr ×1 at 0.4604 0.0082 0.5047; neighbours 3 N at 2.03–2.12 Å, 2 O at 2.14–2.50 Å
Zr ×1 at 0.7621 0.5117 0.7472; neighbours 2 N at 2.00–2.05 Å, 2 O at 2.07–2.26 Å
Zr ×1 at 0.7686 0.0127 0.2433; neighbours 5 O at 2.07–2.23 Å, 1 N at 2.10 Å
Zr ×1 at 0.7454 0.2617 0.0329; neighbours 3 O at 2.06–2.17 Å, 2 N at 2.06–2.14 Å
N ×1 at 0.0057 0.4834 0.2321; neighbours 4 Zr at 2.06–2.24 Å
N ×1 at 0.2202 0.2549 0.2157; neighbours 4 Zr at 2.11–2.13 Å
N ×1 at 0.5577 0.5616 0.2879; neighbours 4 Zr at 2.17–2.26 Å
N ×1 at 0.5773 0.0499 0.7603; neighbours 4 Zr at 2.04–2.70 Å
N ×1 at 0.3006 0.2941 0.7277; neighbours 4 Zr at 2.12–2.44 Å
N ×1 at 0.1996 0.9022 0.5085; neighbours 1 N at 1.47 Å, 4 Zr at 2.11–2.88 Å
N ×1 at 0.5338 0.7685 0.0224; neighbours 4 Zr at 2.09–2.35 Å
N ×1 at 0.3060 0.7904 0.2555; neighbours 4 Zr at 2.03–2.31 Å
N ×1 at 0.7350 0.7284 0.7257; neighbours 4 Zr at 2.05–2.44 Å
N ×1 at 0.2165 0.4663 0.9803; neighbours 4 Zr at 2.07–2.25 Å
N ×1 at 0.0124 0.7870 0.4841; neighbours 1 N at 1.47 Å, 4 Zr at 2.14–2.50 Å
N ×1 at 0.0274 0.0474 0.7824; neighbours 4 Zr at 2.10–2.19 Å
N ×1 at 0.2739 0.7789 0.7588; neighbours 4 Zr at 2.05–2.17 Å
N ×1 at 0.2787 0.0036 0.0291; neighbours 4 Zr at 2.05–2.21 Å
N ×1 at 0.3302 0.5579 0.5263; neighbours 4 Zr at 2.13–2.23 Å
N ×1 at 0.9644 0.4839 0.7022; neighbours 4 Zr at 2.00–2.31 Å
O ×1 at 0.5102 0.2634 0.4961; neighbours 4 Zr at 2.14–2.28 Å
O ×1 at 0.8088 0.0527 0.0302; neighbours 4 Zr at 2.09–2.31 Å
O ×1 at 0.6985 0.2152 0.2455; neighbours 4 Zr at 2.07–2.99 Å
O ×1 at 0.0115 0.2715 0.4672; neighbours 4 Zr at 2.02–2.19 Å
O ×1 at 0.9924 0.9731 0.2594; neighbours 4 Zr at 2.07–2.46 Å
O ×1 at 0.9902 0.7274 0.9882; neighbours 4 Zr at 2.06–2.20 Å
O ×1 at 0.7358 0.9998 0.4785; neighbours 4 Zr at 2.11–2.50 Å
O ×1 at 0.5112 0.2809 0.0124; neighbours 4 Zr at 2.06–2.13 Å
Volume 66.1 Å³ per formula unit, formation energy -10.38 eV per formula unit

### Zr7N4O8
Space group P1 (No. 1), 19 atoms in the conventional cell
Cell: a = 6.170 Å, b = 6.200 Å, c = 6.278 Å, α = 99.79 °, β = 99.25 °, γ = 99.16 °
Zr ×1 at 0.3986 0.7010 0.8706; neighbours 6 O at 2.06–2.51 Å, 1 N at 2.08 Å
Zr ×1 at 0.9963 0.0088 0.0119; neighbours 3 N at 2.07–2.12 Å, 3 O at 2.13–2.18 Å
Zr ×1 at 0.1351 0.5990 0.3196; neighbours 2 N at 2.09 Å, 5 O at 2.12–2.88 Å
Zr ×1 at 0.3087 0.1270 0.5947; neighbours 2 N at 2.09–2.12 Å, 5 O at 2.09–2.54 Å
Zr ×1 at 0.7053 0.8681 0.3837; neighbours 3 N at 2.10–2.36 Å, 4 O at 2.13–2.31 Å
Zr ×1 at 0.8562 0.3832 0.7029; neighbours 5 O at 2.08–2.22 Å, 2 N at 2.24–2.35 Å
Zr ×1 at 0.6149 0.2930 0.1436; neighbours 3 N at 2.11–2.31 Å, 4 O at 2.14–2.31 Å
N ×1 at 0.5797 0.1783 0.4358; neighbours 4 Zr at 2.09–2.24 Å
N ×1 at 0.6717 0.9304 0.0629; neighbours 4 Zr at 2.07–2.31 Å
N ×1 at 0.0754 0.9222 0.3231; neighbours 4 Zr at 2.09–2.36 Å
N ×1 at 0.9386 0.3395 0.0695; neighbours 4 Zr at 2.11–2.35 Å
O ×1 at 0.8172 0.5685 0.4315; neighbours 4 Zr at 2.13–2.30 Å
O ×1 at 0.5710 0.4347 0.8256; neighbours 4 Zr at 2.08–2.38 Å
O ×1 at 0.1734 0.4137 0.5763; neighbours 4 Zr at 2.09–2.41 Å
O ×1 at 0.9168 0.0605 0.6801; neighbours 4 Zr at 2.08–2.54 Å
O ×1 at 0.4243 0.5817 0.1814; neighbours 4 Zr at 2.12–2.31 Å
O ×1 at 0.4276 0.8078 0.5807; neighbours 4 Zr at 2.06–2.29 Å
O ×1 at 0.3233 0.0909 0.9247; neighbours 4 Zr at 2.11–2.51 Å
O ×1 at 0.0658 0.6916 0.8815; neighbours 4 Zr at 2.06–2.88 Å
Volume 229.3 Å³ per formula unit, formation energy -57.04 eV per formula unit

### Zr2N2O
Space group P1 (No. 1), 40 atoms in the conventional cell
Cell: a = 8.374 Å, b = 8.913 Å, c = 8.925 Å, α = 61.61 °, β = 78.12 °, γ = 68.84 °
Zr ×1 at 0.1094 0.2882 0.5320; neighbours 3 O at 2.03–2.20 Å, 2 N at 2.09 Å
Zr ×1 at 0.2481 0.4628 0.8038; neighbours 5 N at 2.17–2.57 Å, 1 O at 2.30 Å
Zr ×1 at 0.0017 0.1248 0.9765; neighbours 6 N at 2.05–3.01 Å, 1 O at 2.16 Å
Zr ×1 at 0.7701 0.8715 0.2473; neighbours 5 N at 2.08–2.29 Å, 1 O at 2.10 Å
Zr ×1 at 0.4498 0.4875 0.5124; neighbours 5 N at 2.08–2.29 Å
Zr ×1 at 0.9929 0.4586 0.0589; neighbours 4 O at 2.08–2.19 Å, 2 N at 2.20–2.22 Å
Zr ×1 at 0.5467 0.8063 0.9803; neighbours 5 N at 2.02–2.42 Å, 1 O at 2.08 Å
Zr ×1 at 0.7664 0.1532 0.7201; neighbours 5 N at 2.05–2.33 Å, 1 O at 2.15 Å
Zr ×1 at 0.2811 0.8879 0.2495; neighbours 7 N at 2.07–2.62 Å
Zr ×1 at 0.7263 0.5313 0.7584; neighbours 4 N at 2.10–2.45 Å, 2 O at 2.15–2.39 Å
Zr ×1 at 0.2241 0.6273 0.1364; neighbours 4 N at 2.08–2.25 Å, 2 O at 2.14–2.20 Å
Zr ×1 at 0.4996 0.1928 0.0483; neighbours 2 O at 2.09–2.22 Å, 4 N at 2.10–2.41 Å
Zr ×1 at 0.5902 0.9772 0.5674; neighbours 2 O at 2.03–2.22 Å, 4 N at 2.03–2.43 Å
Zr ×1 at 0.6260 0.3756 0.2265; neighbours 4 O at 2.01–2.26 Å, 2 N at 2.04–2.25 Å
Zr ×1 at 0.2441 0.8514 0.7347; neighbours 4 N at 2.10–2.43 Å, 2 O at 2.11–2.18 Å
Zr ×1 at 0.0241 0.7161 0.5367; neighbours 5 N at 2.11–2.29 Å, 1 O at 2.12 Å
N ×1 at 0.9203 0.3097 0.7199; neighbours 4 Zr at 2.09–2.21 Å
N ×1 at 0.7525 0.7453 0.5235; neighbours 4 Zr at 2.10–2.21 Å
N ×1 at 0.4308 0.6179 0.2469; neighbours 5 Zr at 2.10–2.42 Å
N ×1 at 0.2768 0.7432 0.5331; neighbours 5 Zr at 2.21–2.57 Å
N ×1 at 0.7935 0.0479 0.9922; neighbours 4 Zr at 2.05–2.41 Å
N ×1 at 0.6354 0.2609 0.4848; neighbours 4 Zr at 2.04–2.43 Å
N ×1 at 0.6838 0.9406 0.7793; neighbours 3 Zr at 2.02–2.05 Å
N ×1 at 0.2405 0.9070 0.9767; neighbours 5 Zr at 2.23–2.45 Å
N ×1 at 0.1460 0.6464 0.9193; neighbours 4 Zr at 2.08–2.22 Å
N ×1 at 0.5376 0.3669 0.7769; neighbours 5 Zr at 2.20–2.45 Å
N ×1 at 0.5081 0.7314 0.7941; neighbours 4 Zr at 2.13–2.38 Å
N ×1 at 0.2065 0.2316 0.0452; neighbours 5 Zr at 2.20–2.62 Å
N ×1 at 0.9963 0.9446 0.2711; neighbours 1 N at 1.48 Å, 4 Zr at 2.24–2.34 Å
N ×1 at 0.2137 0.4405 0.5820; neighbours 4 Zr at 2.08–2.29 Å
N ×1 at 0.5216 0.9196 0.1612; neighbours 4 Zr at 2.07–2.22 Å
N ×1 at 0.0503 0.7632 0.2793; neighbours 1 N at 1.48 Å, 5 Zr at 2.11–3.01 Å
O ×1 at 0.6272 0.0994 0.2860; neighbours 4 Zr at 2.10–2.26 Å
O ×1 at 0.0681 0.4451 0.2784; neighbours 3 Zr at 2.04–2.20 Å
O ×1 at 0.8204 0.3322 0.0414; neighbours 4 Zr at 2.14–2.39 Å
O ×1 at 0.7450 0.5878 0.1198; neighbours 3 Zr at 2.08–2.18 Å
O ×1 at 0.4214 0.4011 0.1208; neighbours 3 Zr at 2.01–2.14 Å
O ×1 at 0.0190 0.0553 0.6214; neighbours 3 Zr at 2.11–2.20 Å
O ×1 at 0.3309 0.0835 0.5626; neighbours 3 Zr at 2.03–2.18 Å
O ×1 at 0.9538 0.5664 0.7946; neighbours 4 Zr at 2.12–2.30 Å
Volume 68.3 Å³ per formula unit, formation energy -9.92 eV per formula unit

### Zr2N2O
Space group Cc (No. 9), 20 atoms in the conventional cell
Cell: a = 9.420 Å, b = 5.548 Å, c = 5.836 Å, β = 123.48 °
Zr ×4 at 0.0994 0.7662 0.5749; neighbours 4 N at 2.04–2.23 Å, 2 O at 2.16–2.46 Å
Zr ×4 at 0.8890 0.7398 0.9258; neighbours 2 O at 2.08–2.26 Å, 4 N at 2.09–2.36 Å
N ×4 at 0.5050 0.5465 0.2631; neighbours 4 Zr at 2.04–2.36 Å
N ×4 at 0.8547 0.4004 0.7470; neighbours 4 Zr at 2.09–2.23 Å
O ×4 at 0.6520 0.9037 0.7392; neighbours 4 Zr at 2.08–2.46 Å
Volume 63.6 Å³ per formula unit, formation energy -11.16 eV per formula unit

### Zr2N2O
Space group C2/m (No. 12), 60 atoms in the conventional cell
Cell: a = 13.419 Å, b = 3.313 Å, c = 16.450 Å, β = 100.51 °
Zr ×4 at 0.0314 0.0000 0.1546; neighbours 4 N at 2.08–2.13 Å, 2 O at 2.38 Å
Zr ×4 at 0.0371 0.0000 0.6517; neighbours 4 N at 2.04–2.89 Å, 3 O at 2.16–2.42 Å
Zr ×4 at 0.1297 0.5000 0.9878; neighbours 4 N at 2.14–2.28 Å, 3 O at 2.19–2.42 Å
Zr ×4 at 0.1935 0.5000 0.8168; neighbours 5 N at 2.10–2.36 Å, 2 O at 2.21–2.64 Å
Zr ×4 at 0.1350 0.5000 0.4960; neighbours 5 N at 2.11–2.52 Å, 2 O at 2.43 Å
Zr ×4 at 0.1955 0.5000 0.3153; neighbours 4 N at 2.10–2.20 Å, 3 O at 2.33–2.64 Å
N ×4 at 0.0348 0.5000 0.0790; neighbours 4 Zr at 2.08–2.28 Å
N ×4 at 0.0254 0.5000 0.5777; neighbours 4 Zr at 2.04–2.27 Å
N ×4 at 0.1737 0.0000 0.2338; neighbours 4 Zr at 2.10–2.12 Å
N ×4 at 0.1274 0.0000 0.8939; neighbours 5 Zr at 2.13–2.36 Å
N ×4 at 0.1717 0.0000 0.7355; neighbours 4 Zr at 2.06–2.12 Å
N ×4 at 0.2044 0.0000 0.5629; neighbours 5 Zr at 2.11–2.89 Å
O ×4 at 0.2096 0.0000 0.0591; neighbours 4 Zr at 2.19–2.42 Å
O ×4 at 0.1258 0.0000 0.3872; neighbours 5 Zr at 2.16–2.43 Å
O ×4 at 0.4995 0.0000 0.7494; neighbours 6 Zr at 2.38–2.64 Å
Volume 59.9 Å³ per formula unit, formation energy -11.29 eV per formula unit


Crystal structure

### Zr3N2O3
Space group Cmc2_1 (No. 36), 32 atoms in the conventional cell
Cell: a = 3.961 Å, b = 10.688 Å, c = 10.728 Å
Zr ×4 at 0.5000 0.3643 0.0609; neighbours 2 N at 2.04–2.23 Å, 4 O at 2.08–2.25 Å
Zr ×4 at 0.5000 0.3628 0.4445; neighbours 3 O at 2.04–2.46 Å, 3 N at 2.05–2.13 Å
Zr ×4 at 0.5000 0.3149 0.7508; neighbours 4 O at 2.07–2.24 Å, 2 N at 2.08–2.19 Å
N ×4 at 0.5000 0.4523 0.6140; neighbours 3 Zr at 2.04–2.08 Å
N ×4 at 0.0000 0.2931 0.4247; neighbours 4 Zr at 2.13–2.23 Å
O ×4 at 0.5000 0.4561 0.8830; neighbours 3 Zr at 2.04–2.15 Å
O ×4 at 0.0000 0.3075 0.0810; neighbours 4 Zr at 2.08–2.34 Å
O ×4 at 0.0000 0.2437 0.7411; neighbours 4 Zr at 2.12–2.46 Å
Volume 113.5 Å³ per formula unit, formation energy -22.27 eV per formula unit